Crystal structures (calculated, ±0.04 eV/atom)

### CaUO4
Space group R-3m (No. 166), 18 atoms in the conventional cell
Cell: a = 3.863 Å, c = 17.515 Å
Ca ×3; neighbours 8 O at 2.41–2.43 Å
U ×3; neighbours 8 O at 1.96–2.29 Å
O ×6; neighbours 3 U at 2.29 Å, 1 Ca at 2.41 Å
O ×6; neighbours 1 U at 1.96 Å, 3 Ca at 2.43 Å
Volume 75.4 Å³ per formula unit, formation energy -3.493 eV/atom
Same arrangement of atoms: SrPuO4, CdUO4, SrUO4

### CaV2U2O17
Space group Pbcn (No. 60), 88 atoms in the conventional cell
Cell: a = 8.322 Å, b = 10.376 Å, c = 14.942 Å
Ca ×4; neighbours 6 O at 2.31–2.59 Å
U ×8; neighbours 7 O at 1.78–2.36 Å
V ×8; neighbours 5 O at 1.64–1.98 Å
O ×8; neighbours 1 V at 1.64 Å, 1 Ca at 2.31 Å
O ×8; neighbours 1 O at 1.20 Å, 1 Ca at 2.59 Å
O ×8; neighbours 1 O at 1.20 Å
O ×4
O ×8; neighbours 1 U at 1.78 Å
O ×8; neighbours 1 U at 1.84 Å, 1 Ca at 2.35 Å
O ×8; neighbours 2 V at 1.84–1.98 Å, 1 U at 2.29 Å
O ×8; neighbours 1 V at 1.77 Å, 2 U at 2.33–2.36 Å
O ×8; neighbours 1 V at 1.83 Å, 2 U at 2.34 Å
Volume 322.5 Å³ per formula unit, formation energy -2.146 eV/atom

Crystal structures (±0.7 kcal/mol per atom)

### CaVO2
Space group C2/m (No. 12), 32 atoms in the conventional cell
Cell: a = 16.387 Å, b = 2.922 Å, c = 11.514 Å, β = 131.96 °
Ca ×4 at 0.8874 0.0000 0.2297; neighbours 5 O at 2.27–2.29 Å
Ca ×4 at 0.8235 0.5000 0.4551; neighbours 5 O at 2.20–2.62 Å
V ×4 at 0.3511 0.0000 0.8907; neighbours 5 O at 1.99–2.14 Å, 2 V at 2.84 Å
V ×4 at 0.0574 0.0000 0.2103; neighbours 5 O at 1.95–2.11 Å, 2 V at 2.84 Å
O ×4 at 0.1022 0.0000 0.9583; neighbours 3 V at 1.95–1.99 Å, 1 Ca at 2.28 Å
O ×4 at 0.3175 0.0000 0.6770; neighbours 3 V at 2.11–2.13 Å, 3 Ca at 2.26–2.62 Å
O ×4 at 0.2229 0.5000 0.7761; neighbours 2 V at 2.14 Å, 3 Ca at 2.23–2.29 Å
O ×4 at 0.0199 0.5000 0.3005; neighbours 2 V at 2.11 Å, 3 Ca at 2.20–2.27 Å
Volume 51.2 Å³ per formula unit, formation energy -216 kcal/mol

---

### Ca5V3O12
Space group P2_1/c (No. 14), 80 atoms in the conventional cell
Cell: a = 10.369 Å, b = 6.755 Å, c = 18.954 Å, β = 122.40 °
Ca ×4 at 0.4359 0.0464 0.7512; neighbours 8 O at 2.37–2.96 Å
Ca ×4 at 0.4656 0.3739 0.9081; neighbours 7 O at 2.27–2.81 Å
Ca ×4 at 0.1627 0.1243 0.0920; neighbours 7 O at 2.31–2.63 Å
Ca ×4 at 0.0657 0.1900 0.3944; neighbours 7 O at 2.26–2.68 Å
Ca ×4 at 0.7729 0.3316 0.6073; neighbours 7 O at 2.30–2.69 Å
V ×4 at 0.7992 0.3612 0.9284; neighbours 4 O at 1.70–1.72 Å
V ×4 at 0.4443 0.1363 0.0728; neighbours 4 O at 1.78 Å
V ×4 at 0.8289 0.0295 0.7501; neighbours 4 O at 1.69–1.72 Å
O ×4 at 0.8477 0.2790 0.7530; neighbours 1 V at 1.69 Å, 2 Ca at 2.42–2.46 Å
O ×4 at 0.6235 0.2761 0.8512; neighbours 1 V at 1.71 Å, 3 Ca at 2.41–2.49 Å
O ×4 at 0.4194 0.2149 0.1550; neighbours 1 V at 1.79 Å, 3 Ca at 2.34–2.38 Å
O ×4 at 0.9407 0.1870 0.9590; neighbours 1 V at 1.72 Å, 3 Ca at 2.32–2.37 Å
O ×4 at 0.5340 0.3101 0.0414; neighbours 1 V at 1.79 Å, 3 Ca at 2.27–2.34 Å
O ×4 at 0.4076 0.0426 0.8741; neighbours 1 V at 1.78 Å, 3 Ca at 2.32–2.52 Å
O ×4 at 0.1538 0.4570 0.1162; neighbours 1 V at 1.70 Å, 3 Ca at 2.31–2.68 Å
O ×4 at 0.1942 0.0472 0.3420; neighbours 1 V at 1.71 Å, 3 Ca at 2.26–2.69 Å
O ×4 at 0.0165 0.4458 0.6574; neighbours 1 V at 1.72 Å, 3 Ca at 2.30–2.62 Å
O ×4 at 0.2533 0.4183 0.4901; neighbours 1 V at 1.79 Å, 3 Ca at 2.38–2.58 Å
O ×4 at 0.7830 0.0668 0.5092; neighbours 1 V at 1.70 Å, 3 Ca at 2.39–2.81 Å
O ×4 at 0.3307 0.4523 0.7527; neighbours 1 V at 1.71 Å, 4 Ca at 2.54–2.96 Å
Volume 280.3 Å³ per formula unit, formation energy -1404 kcal/mol

---

### CaV3O7
Space group Pnma (No. 62), 44 atoms in the conventional cell
Cell: a = 10.382 Å, b = 10.345 Å, c = 5.280 Å
Ca ×4 at 0.4146 0.7500 0.1986; neighbours 7 O at 2.33–2.51 Å
V ×8 at 0.8134 0.0200 0.7837; neighbours 5 O at 1.62–1.97 Å
V ×4 at 0.7097 0.7500 0.7930; neighbours 5 O at 1.62–1.97 Å
O ×8 at 0.2275 0.1205 0.4510; neighbours 3 V at 1.96 Å, 1 Ca at 2.38 Å
O ×8 at 0.2208 0.1202 0.9736; neighbours 3 V at 1.96 Å, 1 Ca at 2.43 Å
O ×4 at 0.0536 0.7500 0.6904; neighbours 1 V at 1.62 Å, 1 Ca at 2.51 Å
O ×8 at 0.4624 0.4351 0.7346; neighbours 1 V at 1.62 Å, 1 Ca at 2.33 Å
Volume 141.7 Å³ per formula unit, formation energy -700 kcal/mol